## Crystal structures (computed, ±0.03 eV/atom)

RbNaSnF6
Space group Pbcn (No. 60), 72 atoms in the conventional cell
Cell: a = 8.059 Å, b = 13.010 Å, c = 10.814 Å
Rb ×4 at 0.5000 0.9295 0.2500; neighbours 12 F at 2.82–3.39 Å
Rb ×4 at 0.0000 0.8700 0.2500; neighbours 10 F at 2.94–3.16 Å
Na ×8 at 0.7543 0.8581 0.5758; neighbours 6 F at 2.17–2.41 Å
Sn ×8 at 0.7505 0.3637 0.9271; neighbours 6 F at 1.95–1.97 Å
F ×8 at 0.7063 0.7786 0.3773; neighbours 1 Sn at 1.96 Å, 1 Na at 2.41 Å, 2 Rb at 2.92–2.99 Å
F ×8 at 0.8153 0.4995 0.4822; neighbours 1 Sn at 1.95 Å, 1 Na at 2.17 Å, 2 Rb at 3.06–3.39 Å
F ×8 at 0.9814 0.6622 0.3818; neighbours 1 Sn at 1.95 Å, 1 Na at 2.26 Å, 2 Rb at 3.06–3.35 Å
F ×8 at 0.5199 0.6157 0.4750; neighbours 1 Sn at 1.95 Å, 1 Na at 2.24 Å, 1 Rb at 2.98 Å
F ×8 at 0.7915 0.0754 0.2640; neighbours 1 Sn at 1.96 Å, 1 Na at 2.23 Å, 2 Rb at 3.02–3.16 Å
F ×8 at 0.7875 0.3137 0.0971; neighbours 1 Sn at 1.97 Å, 1 Na at 2.26 Å, 2 Rb at 2.82–2.94 Å
Volume 141.7 Å³ per formula unit, formation energy −2.961 eV/atom

Rb2NaTbF6
Space group Fm-3m (No. 225), 40 atoms in the conventional cell
Cell: a = 8.841 Å
Rb ×8 at 0.7500 0.7500 0.2500; neighbours 12 F at 3.13 Å
Na ×4 at 0.5000 0.0000 0.0000; neighbours 6 F at 2.24 Å
Tb ×4 at 0.0000 0.0000 0.0000; neighbours 6 F at 2.18 Å
F ×24 at 0.2463 0.0000 0.0000; neighbours 1 Tb at 2.18 Å, 1 Na at 2.24 Å, 4 Rb at 3.13 Å
Volume 172.8 Å³ per formula unit, formation energy −3.543 eV/atom